Polymorphs of RbMgCl3O6 (computed, from a machine-learned potential, ±7 kJ/mol)

a) P1, 244.5 Å³ per formula unit, energy above the lowest 0.0 kJ/mol
   Rb: 6 to 7 O at 2.78–3.76 Å, 6 Cl at 3.26–4.00 Å
   Mg: 3 O at 1.90–2.49 Å, 3 Cl at 2.26–3.01 Å
   Cl: 0 to 1 O at 1.68–1.70 Å, 1 Mg at 2.26–3.01 Å, 1 to 3 Rb at 3.26–4.00 Å
   O: 0 to 1 O at 1.20 Å, 0 to 1 Mg at 1.90–2.49 Å, 0 to 2 Rb at 2.78–3.76 Å, 0 to 1 Cl at 1.68–1.70 Å

b) P1, 207.6 Å³ per formula unit, energy above the lowest 53.5 kJ/mol
   Rb: 6 to 7 O at 2.77–3.72 Å, 7 to 8 Cl at 3.23–4.19 Å
   Mg: 4 to 5 O at 1.92–2.06 Å, 1 Cl at 2.97–3.03 Å
   Cl: 1 to 2 O at 1.55–1.68 Å, 0 to 1 Mg at 2.97–3.03 Å, 1 to 4 Rb at 3.23–4.19 Å
   O: 0 to 1 Cl at 1.55–1.68 Å, 0 to 1 Mg at 1.92–2.06 Å, 0 to 2 Rb at 2.77–3.72 Å, 0 to 1 O at 1.21 Å

Polymorphs of RbMgCr3O8 (±8 kJ/mol)

1) P1, 173.0 Å³ per formula unit, energy above the lowest 0.0 kJ/mol; a = 5.227 Å, b = 5.294 Å, c = 6.926 Å, α = 88.9 °, β = 89.0 °, γ = 64.6 °
   Rb: 10 O at 2.58–3.41 Å
   Mg: 4 O at 2.01–2.13 Å
   Cr: 4 to 6 O at 1.60–2.01 Å
   O: 1 to 2 Cr at 1.60–2.01 Å, 0 to 1 Mg at 2.01–2.13 Å, 0 to 3 Rb at 2.58–3.41 Å

2) Cm, 207.1 Å³ per formula unit, energy above the lowest 34.1 kJ/mol; a = 9.268 Å, b = 5.440 Å, c = 8.391 Å, β = 101.7 °
   Rb: 10 O at 2.73–3.61 Å
   Mg: 4 O at 1.89–2.04 Å
   Cr: 4 to 6 O at 1.62–2.00 Å
   O: 1 to 2 Cr at 1.62–2.00 Å, 0 to 1 Mg at 1.89–2.04 Å, 0 to 3 Rb at 2.73–3.61 Å

Polymorphs of RbMgF3 (±7 meV/atom)

A) Pm-3m, 65.7 Å³ per formula unit, energy above the lowest 0 meV/atom; a = 4.035 Å
   Rb (0.500, 0.500, 0.500): 12 F at 2.85 Å
   Mg (0.000, 0.000, 0.000): 6 F at 2.02 Å
   F (0.500, 0.000, 0.000): 2 Mg at 2.02 Å, 4 Rb at 2.85 Å

B) P6_3/mmc, 68.3 Å³ per formula unit, energy above the lowest 5 meV/atom; a = 5.791 Å, c = 14.102 Å
   Rb (0.000, 0.000, 0.750): 12 F at 2.90–2.92 Å
   Rb (0.667, 0.333, 0.598): 12 F at 2.85–3.02 Å
   Mg (0.000, 0.000, 0.500): 6 F at 2.01 Å
   Mg (0.667, 0.333, 0.347): 6 F at 1.97–2.01 Å
   F (0.040, 0.520, 0.750): 2 Mg at 2.01 Å, 4 Rb at 2.85–2.90 Å
   F (0.668, 0.834, 0.580): 2 Mg at 1.97–2.01 Å, 4 Rb at 2.91–3.02 Å

C) P6_3/mmc, 93.7 Å³ per formula unit, energy above the lowest 651 meV/atom; a = 6.793 Å, c = 14.069 Å
   Rb (0.667, 0.333, 0.640): 6 F at 2.47–2.93 Å
   Rb (0.000, 0.000, 0.750): 12 F at 2.81–3.44 Å
   Mg (0.667, 0.333, 0.159): 3 F at 1.92 Å
   Mg (0.000, 0.000, 0.000): 6 F at 1.98 Å
   F (0.456, 0.911, 0.750): 2 Mg at 1.92 Å, 4 Rb at 2.93–3.44 Å
   F (0.866, 0.134, 0.585): 1 Mg at 1.98 Å, 2 Rb at 2.47–2.81 Å

Polymorphs of RbMgMn4O8 (±2 kcal/mol)

A) P1, 154.4 Å³ per formula unit, relative energy 14.5 kcal/mol; a = 2.938 Å, b = 7.355 Å, c = 7.449 Å, α = 78.6 °, β = 79.6 °, γ = 82.5 °
   Rb: 10 O at 2.60–3.61 Å
   Mg: 5 O at 1.97–2.10 Å
   Mn: 6 O at 1.84–2.47 Å
   O: 3 Mn at 1.84–2.47 Å, 0 to 2 Rb at 2.60–3.61 Å, 0 to 2 Mg at 1.97–2.10 Å
B) P1, 162.9 Å³ per formula unit, relative energy 0.0 kcal/mol; a = 3.046 Å, b = 7.377 Å, c = 7.412 Å, α = 90.1 °, β = 101.6 °, γ = 93.0 °
   Rb: 10 O at 2.91–3.70 Å
   Mg: 6 O at 1.95–2.15 Å
   Mn: 5 to 6 O at 1.85–2.51 Å, 0 to 1 Mn at 2.79 Å
   O: 2 to 3 Mn at 1.85–2.51 Å, 0 to 2 Mg at 1.95–2.15 Å, 0 to 2 Rb at 2.91–3.70 Å
C) P1, 161.1 Å³ per formula unit, relative energy 32.7 kcal/mol; a = 3.093 Å, b = 7.140 Å, c = 7.411 Å, α = 91.4 °, β = 95.4 °, γ = 98.3 °
   Rb: 11 O at 2.66–3.63 Å
   Mg: 4 O at 1.88–1.96 Å
   Mn: 5 to 6 O at 1.85–2.41 Å
   O: 2 to 3 Mn at 1.85–2.41 Å, 0 to 2 Rb at 2.66–3.63 Å, 0 to 2 Mg at 1.88–1.96 Å

Polymorphs of RbMgMoO3 (±4 kJ/mol)

1) Imm2, 90.8 Å³ per formula unit, relative energy 28.9 kJ/mol; a = 3.372 Å, b = 4.016 Å, c = 13.415 Å
   Rb (0.000, 0.500, 0.314): 8 O at 2.76–3.57 Å
   Mg (0.500, 0.000, 0.114): 4 O at 1.91–2.03 Å
   Mo (0.500, 0.000, 0.508): 5 O at 1.77–2.40 Å
   O (0.500, 0.000, 0.377): 1 Mo at 1.77 Å, 4 Rb at 2.76 Å
   O (0.500, 0.500, 0.548): 2 Mg at 1.91 Å, 2 Mo at 2.08 Å, 2 Rb at 3.57 Å
   O (0.500, 0.500, 0.135): 2 Mg at 2.03 Å, 2 Mo at 2.40 Å, 2 Rb at 2.93 Å

2) I4mm, 85.1 Å³ per formula unit, relative energy 0.0 kJ/mol; a = 4.049 Å, c = 10.381 Å
   Rb (0.500, 0.500, 0.123): 12 O at 2.86–3.37 Å
   Mg (0.000, 0.000, 0.314): 5 O at 1.93–2.15 Å
   Mo (0.000, 0.000, 0.936): 5 O at 2.00–2.10 Å
   O (0.000, 0.000, 0.128): 1 Mg at 1.93 Å, 1 Mo at 2.00 Å, 4 Rb at 2.86 Å
   O (0.000, 0.500, 0.383): 2 Mo at 2.10 Å, 2 Mg at 2.15 Å, 4 Rb at 3.22–3.37 Å

Polymorphs of RbMgRuO3 (±7 meV/atom)

1) I4mm, 81.5 Å³ per formula unit, energy above the lowest 0 meV/atom; a = 3.969 Å, c = 10.346 Å
   Rb (0.000, 0.000, 0.122): 12 O at 2.81–3.33 Å
   Mg (0.000, 0.000, 0.816): 5 O at 1.96–2.09 Å
   Ru (0.500, 0.500, 0.940): 5 O at 1.94–2.08 Å
   O (0.500, 0.000, 0.881): 2 Ru at 2.08 Å, 2 Mg at 2.09 Å, 4 Rb at 3.19–3.33 Å
   O (0.500, 0.500, 0.127): 1 Ru at 1.94 Å, 1 Mg at 1.96 Å, 4 Rb at 2.81 Å

2) P1, 94.7 Å³ per formula unit, energy above the lowest 128 meV/atom; a = 3.939 Å, b = 3.949 Å, c = 6.303 Å, α = 102.0 °, β = 97.3 °, γ = 93.8 °
   Rb (0.041, 0.130, 0.926): 9 O at 2.81–3.71 Å
   Mg (0.936, 0.916, 0.411): 5 O at 2.04–2.11 Å
   Ru (0.468, 0.453, 0.446): 5 O at 1.96–2.07 Å
   O (0.456, 0.988, 0.520): 2 Ru at 1.99–2.07 Å, 2 Mg at 2.06–2.11 Å, 2 Rb at 3.15–3.19 Å
   O (0.607, 0.565, 0.179): 1 Ru at 1.96 Å, 1 Mg at 2.04 Å, 4 Rb at 2.81–3.70 Å
   O (0.992, 0.448, 0.518): 2 Ru at 1.98–2.06 Å, 2 Mg at 2.06–2.11 Å, 3 Rb at 3.08–3.71 Å